AgN polymorphs (calculated, ±7 meV/atom)

a) Pm-3m, 23.0 Å³ per formula unit, energy above the lowest 1561 meV/atom; a = 2.843 Å
   Ag (0.500, 0.500, 0.500): 8 N at 2.46 Å
   N (0.000, 0.000, 0.000): 8 Ag at 2.46 Å

b) P6_3/mmc, 24.0 Å³ per formula unit, energy above the lowest 1393 meV/atom; a = 3.151 Å, c = 5.575 Å
   Ag (0.000, 0.000, 0.000): 6 N at 2.29 Å
   N (0.667, 0.333, 0.750): 6 Ag at 2.29 Å

c) Cmce, 26.5 Å³ per formula unit, energy above the lowest 1513 meV/atom; a = 5.811 Å, b = 5.992 Å, c = 6.089 Å
   Ag (0.500, 0.175, 0.834): 4 N at 2.13–2.16 Å
   N (0.750, 0.922, 0.750): 4 Ag at 2.13–2.16 Å

d) Fm-3m, 23.6 Å³ per formula unit, energy above the lowest 1372 meV/atom; a = 4.554 Å
   Ag (0.000, 0.000, 0.000): 6 N at 2.28 Å
   N (0.000, 0.000, 0.500): 6 Ag at 2.28 Å

e) F-43m, 29.2 Å³ per formula unit, energy above the lowest 1641 meV/atom; a = 4.890 Å
   Ag (0.000, 0.500, 0.500): 4 N at 2.12 Å
   N (0.250, 0.750, 0.250): 4 Ag at 2.12 Å

f) P1, 47.2 Å³ per formula unit, energy above the lowest 0 meV/atom; a = 2.863 Å, b = 4.648 Å, c = 7.122 Å, α = 95.6 °, β = 90.2 °, γ = 90.0 °
   Ag (0.286, 0.829, 0.141): 6 Ag at 2.73–2.86 Å
   Ag (0.786, 0.326, 0.120): 6 Ag at 2.73–2.86 Å
   N (0.963, 0.577, 0.656): 1 N at 1.10 Å
   N (0.965, 0.794, 0.609): 1 N at 1.10 Å

AgN2ClO4 polymorphs (±1.2 kcal/mol)

a) P2_1/c, 115.4 Å³ per formula unit, relative energy 0.0 kcal/mol; a = 6.585 Å, b = 8.648 Å, c = 9.873 Å, β = 124.8 °
   Ag: 5 O at 2.45–2.66 Å, 1 N at 2.49 Å
   N: 1 N at 1.10 Å, 0 to 1 Ag at 2.49 Å
   Cl: 4 O at 1.43–1.46 Å
   O: 1 Cl at 1.43–1.46 Å, 1 to 2 Ag at 2.45–2.66 Å
b) P1, 125.4 Å³ per formula unit, relative energy 58.9 kcal/mol; a = 7.681 Å, b = 7.863 Å, c = 8.466 Å, α = 91.3 °, β = 94.8 °, γ = 99.7 °
   Ag: 3 to 5 O at 2.32–2.61 Å, 1 to 2 N at 2.35–2.78 Å, 0 to 1 Cl at 3.16–3.19 Å
   N: 0 to 1 N at 1.10 Å, 0 to 1 Ag at 2.35–2.78 Å
   Cl: 4 O at 1.42–1.49 Å, 0 to 1 Ag at 3.16–3.19 Å
   O: 1 Cl at 1.42–1.49 Å, 0 to 2 Ag at 2.32–2.61 Å